# Crystal structures (computed, ±0.05 eV per atom)

### RePt
Space group P-6m2 (No. 187), 2 atoms in the conventional cell
Cell: a = 2.757 Å, c = 4.448 Å
Re ×1; neighbours 6 Pt at 2.73 Å, 6 Re at 2.76 Å
Pt ×1; neighbours 6 Re at 2.73 Å, 6 Pt at 2.76 Å
Volume 29.3 Å³ per formula unit, formation energy -0.02 eV per formula unit

### Re3Pt
Space group P6_3/mmc (No. 194), 8 atoms in the conventional cell
Cell: a = 5.525 Å, c = 4.395 Å
Re ×6; neighbours 10 Re at 2.65–3.77 Å, 4 Pt at 2.75 Å
Pt ×2; neighbours 12 Re at 2.75 Å
Volume 58.1 Å³ per formula unit, formation energy -0.94 eV per formula unit

### RePt
Space group R-3m (No. 166), 6 atoms in the conventional cell
Cell: a = 2.738 Å, c = 13.537 Å
Re ×3; neighbours 6 Re at 2.74 Å, 6 Pt at 2.75 Å
Pt ×3; neighbours 6 Pt at 2.74 Å, 6 Re at 2.75 Å
Volume 29.3 Å³ per formula unit, formation energy 0.02 eV per formula unit